# Crystal structures (calculated, ±0.03 eV/atom)

### Na2Mg2Ti6Si3S9O48
Space group P1 (No. 1), 210 atoms in the conventional cell
Cell: a = 8.466 Å, b = 14.682 Å, c = 21.949 Å, α = 90.01 °, β = 90.02 °, γ = 90.00 °
Na: neighbours 6 to 7 O at 2.27–2.95 Å
Mg: neighbours 6 O at 1.89–2.20 Å
Ti: neighbours 6 O at 1.72–2.12 Å
Si: neighbours 4 O at 1.54–1.69 Å
S: neighbours 4 O at 1.43–1.51 Å
O: neighbours 0 to 1 Si at 1.54–1.69 Å, 0 to 1 Mg at 1.89–2.20 Å, 0 to 1 Na at 2.27–2.95 Å, 0 to 1 Ti at 1.72–2.12 Å, 0 to 1 S at 1.43–1.51 Å
Volume 909.4 Å³ per formula unit, formation energy -2.324 eV/atom

### Na6MgTi3Si4S2O24
Space group P1 (No. 1), 120 atoms in the conventional cell
Cell: a = 8.786 Å, b = 8.793 Å, c = 21.650 Å, α = 89.73 °, β = 89.77 °, γ = 60.19 °
Na: neighbours 6 to 8 O at 2.24–3.03 Å
Mg: neighbours 6 O at 1.94–2.32 Å
Ti: neighbours 6 O at 1.78–2.41 Å
Si: neighbours 4 O at 1.56–1.69 Å
S: neighbours 4 O at 1.44–1.50 Å
O: neighbours 0 to 1 S at 1.44–1.50 Å, 0 to 1 Mg at 1.94–2.32 Å, 0 to 3 Na at 2.24–3.03 Å, 0 to 1 Si at 1.56–1.69 Å, 0 to 1 Ti at 1.78–2.41 Å
Volume 483.8 Å³ per formula unit, formation energy -2.662 eV/atom

* * *

# Crystal structures (±0.03 eV per atom)

### Na8MgTi3Si5SO24
Space group P1 (No. 1), 126 atoms in the conventional cell
Cell: a = 8.911 Å, b = 8.914 Å, c = 21.426 Å, α = 89.65 °, β = 89.55 °, γ = 60.02 °
Na: neighbours 6 to 8 O at 2.24–3.04 Å
Mg: neighbours 5 to 6 O at 1.92–2.34 Å
Ti: neighbours 6 O at 1.77–2.35 Å
Si: neighbours 4 O at 1.58–1.68 Å
S: neighbours 4 O at 1.45–1.49 Å
O: neighbours 0 to 1 S at 1.45–1.49 Å, 0 to 1 Mg at 1.92–2.34 Å, 1 to 3 Na at 2.24–3.04 Å, 0 to 1 Si at 1.58–1.68 Å, 0 to 1 Ti at 1.77–2.35 Å
Volume 491.3 Å³ per formula unit, formation energy −116.70 eV per formula unit

### Na10Mg6Ti2Si3S9O48
Space group P1 (No. 1), 234 atoms in the conventional cell
Cell: a = 8.777 Å, b = 15.123 Å, c = 21.572 Å, α = 90.19 °, β = 90.25 °, γ = 90.06 °
Na: neighbours 5 to 9 O at 2.20–3.04 Å
Mg: neighbours 6 O at 1.89–2.36 Å
Ti: neighbours 6 O at 1.74–2.21 Å
Si: neighbours 4 O at 1.56–1.74 Å
S: neighbours 4 O at 1.44–1.51 Å
O: neighbours 0 to 1 Si at 1.56–1.74 Å, 0 to 1 Mg at 1.89–2.36 Å, 0 to 3 Na at 2.20–3.04 Å, 0 to 1 S at 1.44–1.51 Å, 0 to 1 Ti at 1.74–2.21 Å
Volume 954.4 Å³ per formula unit, formation energy −182.52 eV per formula unit